Crystal structures (computed, machine-learned potential, ±0.05 eV per atom)

### Mg5Ga
Space group Cm (No. 8), 12 atoms in the conventional cell
Cell: a = 11.447 Å, b = 3.171 Å, c = 7.337 Å, β = 105.71 °
Mg ×2 at 0.4975 0.5000 0.0116
Mg ×2 at 0.1757 0.5000 0.3331
Mg ×2 at 0.0492 0.0000 0.5945
Mg ×2 at 0.3332 0.0000 0.6684
Mg ×2 at 0.2215 0.5000 0.9480
Ga ×2 at 0.3903 0.0000 0.2777
Volume 128.2 Å³ per formula unit, formation energy -0.18 eV per formula unit

---

### Mg5Ga
Space group P-6m2 (No. 187), 6 atoms in the conventional cell
Cell: a = 3.170 Å, c = 14.865 Å
Mg ×2 at 0.0000 0.0000 0.3486
Mg ×2 at 0.6667 0.3333 0.1749
Mg ×1 at 0.0000 0.0000 0.0000
Ga ×1 at 0.6667 0.3333 0.5000
Volume 129.4 Å³ per formula unit, formation energy -0.14 eV per formula unit

---

### MgGa5
Space group R32 (No. 155), 18 atoms in the conventional cell
Cell: a = 5.124 Å, c = 14.490 Å
Mg ×3 at 0.0000 0.0000 0.5000
Ga ×9 at 0.6696 0.0029 0.6667
Ga ×6 at 0.6667 0.3333 0.4952
Volume 109.8 Å³ per formula unit, formation energy -0.12 eV per formula unit

---

### Mg2Ga
Space group C2/m (No. 12), 12 atoms in the conventional cell
Cell: a = 11.054 Å, b = 3.241 Å, c = 7.990 Å, β = 122.31 °
Mg ×4 at 0.3546 0.5000 0.9643
Mg ×4 at 0.8974 0.5000 0.6535
Ga ×4 at 0.1327 0.0000 0.6686
Volume 60.5 Å³ per formula unit, formation energy -0.29 eV per formula unit